Average Li voltages between lowest structures, 0 K (computed, from a machine-learned potential)

| composition without Li | step | Li per unit of it | voltage against Li metal (V) | ± (V) |
| --- | --- | --- | --- | --- |
| K6Fe24S26Cl | K6Fe24S26Cl to K6LiFe24S26Cl | 0 to 1 | 2.14 | 0.4 |
| BaCrF6 | BaCrF6 to LiBaCrF6 | 0 to 1 | 5.40 | 0.13 |
| CaCoF6 | CaCoF6 to LiCaCoF6 | 0 to 1 | 6.80 | 0.13 |

Isostructural K2MCl5, M = La, Ce, Pr, Nd, Sm, Eu, Gd, Tb, Dy and Ho, Pnma (No. 62) (±0.03 eV per atom)

| compound | a (Å) | b (Å) | c (Å) | formation energy (eV per formula unit) |
| --- | --- | --- | --- | --- |
| K2LaCl5 | 12.595 | 8.772 | 7.929 | −20.43 |
| K2CeCl5 | 12.569 | 8.729 | 7.896 | −20.33 |
| K2PrCl5 | 12.562 | 8.678 | 7.891 | −20.18 |
| K2NdCl5 | 12.559 | 8.651 | 7.876 | −20.18 |
| K2SmCl5 | 12.527 | 8.604 | 7.854 | −20.12 |
| K2EuCl5 | 12.534 | 8.578 | 7.859 | −19.16 |
| K2GdCl5 | 12.516 | 8.553 | 7.844 | −20.06 |
| K2TbCl5 | 12.494 | 8.529 | 7.834 | −20.09 |
| K2DyCl5 | 12.486 | 8.507 | 7.832 | −20.15 |
| K2HoCl5 | 12.490 | 8.481 | 7.821 | −20.15 |

KMnH4Cl3O2 polymorphs (±7 meV/atom)

A) P-1, 172.1 Å³ per formula unit, energy above the lowest 6 meV/atom
   K: 1 O at 3.00 Å, 7 Cl at 3.08–3.38 Å
   Mn: 3 O at 2.18–2.35 Å, 3 Cl at 2.40–2.54 Å
   H: 1 O at 0.97 Å
   Cl: 1 Mn at 2.40–2.54 Å, 1 to 3 K at 3.08–3.38 Å
   O: 2 H at 0.97 Å, 1 to 2 Mn at 2.18–2.35 Å, 0 to 1 K at 3.00 Å

B) P-1, 171.9 Å³ per formula unit, energy above the lowest 0 meV/atom
   K: 2 O at 2.99–3.17 Å, 7 Cl at 3.08–3.70 Å
   Mn: 2 O at 2.17–2.19 Å, 4 Cl at 2.48–2.57 Å
   H: 1 O at 0.97 Å
   Cl: 1 to 2 Mn at 2.48–2.57 Å, 2 to 3 K at 3.08–3.70 Å
   O: 2 H at 0.97 Å, 1 Mn at 2.17–2.19 Å, 1 K at 2.99–3.17 Å